## Relaxed crystal structure (calculated, machine-learned potential, ±5 kJ/mol per atom)

Tl3Sn
Space group P6_3/mmc (No. 194), 8 atoms in the conventional cell
Cell: a = 6.774 Å, c = 5.534 Å
Tl ×6 at 0.3365 0.1682 0.7500
Sn ×2 at 0.6667 0.3333 0.2500
Volume 109.9 Å³ per formula unit, formation energy 17 kJ/mol


## Relaxed crystal structures

### TlSn3
Space group P6_3/mmc (No. 194), 8 atoms in the conventional cell
Cell: a = 6.700 Å, c = 5.498 Å
Tl ×2 at 0.6667 0.3333 0.2500
Sn ×6 at 0.3266 0.1633 0.7500
Volume 106.9 Å³ per formula unit, formation energy 32 kJ/mol
Same arrangement of atoms: FeCu3, ErTm3, Na3Pu, MgEu3

---

### TlSn
Space group Cm (No. 8), 4 atoms in the conventional cell
Cell: a = 5.712 Å, b = 3.423 Å, c = 5.739 Å, β = 105.30 °
Tl ×2 at 0.7478 0.5000 0.2501
Sn ×2 at 0.2511 0.5000 0.7499
Volume 54.1 Å³ per formula unit, formation energy 12 kJ/mol